# Crystal structures (calculated, from a machine-learned potential, ±0.7 kcal/mol per atom)

### Li6Zn3P4S16
Space group P1 (No. 1), 116 atoms in the conventional cell
Cell: a = 8.959 Å, b = 11.490 Å, c = 22.966 Å, α = 89.09 °, β = 89.92 °, γ = 89.89 °
Li: neighbours 4 to 5 S at 2.33–2.92 Å
Zn: neighbours 4 S at 2.31–2.40 Å
P: neighbours 4 S at 2.00–2.10 Å
S: neighbours 1 P at 2.00–2.10 Å, 0 to 2 Zn at 2.31–2.40 Å, 0 to 3 Li at 2.33–2.92 Å
Volume 590.9 Å³ per formula unit, formation energy -595 kcal/mol

### Li10ZnP4S16
Space group P1 (No. 1), 62 atoms in the conventional cell
Cell: a = 10.040 Å, b = 10.060 Å, c = 13.778 Å, α = 107.40 °, β = 107.04 °, γ = 100.76 °
Li: neighbours 4 S at 2.33–2.58 Å
Zn: neighbours 4 S at 2.30–2.41 Å
P: neighbours 4 S at 1.99–2.10 Å
S: neighbours 1 P at 1.99–2.10 Å, 1 to 3 Li at 2.33–2.58 Å, 0 to 1 Zn at 2.30–2.41 Å
Volume 605.5 Å³ per formula unit, formation energy -737 kcal/mol

### Li10ZnP4S16
Space group P1 (No. 1), 31 atoms in the conventional cell
Cell: a = 6.383 Å, b = 9.842 Å, c = 9.932 Å, α = 75.50 °, β = 89.86 °, γ = 89.10 °
Li ×1 at 0.3049 0.1097 0.1318; neighbours 4 S at 2.37–2.46 Å
Li ×1 at 0.6697 0.3670 0.8931; neighbours 4 S at 2.35–2.49 Å
Li ×1 at 0.6927 0.8826 0.3728; neighbours 4 S at 2.35–2.48 Å
Li ×1 at 0.9774 0.6817 0.1335; neighbours 5 S at 2.39–2.67 Å
Li ×1 at 0.6749 0.1118 0.6315; neighbours 4 S at 2.34–2.40 Å
Li ×1 at 0.3172 0.8618 0.8924; neighbours 4 S at 2.39–2.44 Å
Li ×1 at 0.3169 0.3884 0.3630; neighbours 4 S at 2.41–2.47 Å
Li ×1 at 0.1390 0.2377 0.7467; neighbours 4 S at 2.38–2.49 Å
Li ×1 at 0.8247 0.7437 0.7727; neighbours 4 S at 2.40–2.66 Å
Li ×1 at 0.8428 0.2584 0.2498; neighbours 4 S at 2.44–2.57 Å
Zn ×1 at 0.3008 0.6279 0.6095; neighbours 4 S at 2.32–2.39 Å
P ×1 at 0.7946 0.5027 0.4952; neighbours 4 S at 1.98–2.09 Å
P ×1 at 0.8172 0.9994 0.0044; neighbours 4 S at 2.03–2.05 Å
P ×1 at 0.1744 0.4871 0.9901; neighbours 4 S at 2.00–2.11 Å
P ×1 at 0.1725 0.9962 0.5079; neighbours 4 S at 2.04 Å
S ×1 at 0.1134 0.9325 0.0655; neighbours 1 P at 2.04 Å, 3 Li at 2.37–2.56 Å
S ×1 at 0.1073 0.4498 0.5488; neighbours 1 P at 2.09 Å, 1 Zn at 2.36 Å, 2 Li at 2.47–2.49 Å
S ×1 at 0.8004 0.1655 0.8327; neighbours 1 P at 2.05 Å, 3 Li at 2.34–2.38 Å
S ×1 at 0.7499 0.6613 0.3291; neighbours 1 P at 1.98 Å, 2 Li at 2.35–2.39 Å
S ×1 at 0.6530 0.5476 0.6678; neighbours 1 P at 2.08 Å, 1 Zn at 2.39 Å, 2 Li at 2.49–2.66 Å
S ×1 at 0.6753 0.0654 0.1631; neighbours 1 P at 2.05 Å, 3 Li at 2.39–2.53 Å
S ×1 at 0.3051 0.3197 0.9353; neighbours 1 P at 2.03 Å, 3 Li at 2.40–2.47 Å
S ×1 at 0.3210 0.8388 0.4406; neighbours 1 P at 2.05 Å, 1 Zn at 2.32 Å, 1 Li at 2.48 Å
S ×1 at 0.1810 0.6641 0.8192; neighbours 1 P at 2.11 Å, 1 Zn at 2.32 Å, 2 Li at 2.40 Å
S ×1 at 0.1852 0.1668 0.3411; neighbours 1 P at 2.04 Å, 3 Li at 2.40–2.44 Å
S ×1 at 0.8688 0.4642 0.0481; neighbours 1 P at 2.03 Å, 3 Li at 2.38–2.60 Å
S ×1 at 0.8728 0.9367 0.5608; neighbours 1 P at 2.04 Å, 3 Li at 2.36–2.48 Å
S ×1 at 0.3351 0.5496 0.1365; neighbours 1 P at 2.00 Å, 2 Li at 2.41–2.61 Å
S ×1 at 0.3178 0.0421 0.6733; neighbours 1 P at 2.04 Å, 3 Li at 2.40–2.48 Å
S ×1 at 0.6745 0.8273 0.9723; neighbours 1 P at 2.03 Å, 3 Li at 2.41–2.67 Å
S ×1 at 0.6683 0.3277 0.4563; neighbours 1 P at 2.04 Å, 3 Li at 2.39–2.57 Å
Volume 604.0 Å³ per formula unit, formation energy -737 kcal/mol

### Li6Zn3P4S16
Space group P1 (No. 1), 116 atoms in the conventional cell
Cell: a = 9.019 Å, b = 11.467 Å, c = 22.910 Å, α = 90.36 °, β = 90.10 °, γ = 90.03 °
Li: neighbours 4 to 5 S at 2.32–2.91 Å
Zn: neighbours 4 S at 2.31–2.38 Å
P: neighbours 4 S at 2.00–2.09 Å
S: neighbours 1 P at 2.00–2.09 Å, 1 to 3 Li at 2.32–2.91 Å, 0 to 1 Zn at 2.31–2.38 Å
Volume 592.3 Å³ per formula unit, formation energy -595 kcal/mol

### Li10ZnP4S16
Space group P1 (No. 1), 31 atoms in the conventional cell
Cell: a = 6.076 Å, b = 7.646 Å, c = 12.870 Å, α = 89.43 °, β = 89.87 °, γ = 89.94 °
Li ×1 at 0.9978 0.7507 0.8404; neighbours 4 S at 2.36–2.45 Å
Li ×1 at 0.5079 0.7495 0.6595; neighbours 4 S at 2.34–2.40 Å
Li ×1 at 0.4940 0.7385 0.1580; neighbours 4 S at 2.34–2.43 Å
Li ×1 at 0.4958 0.2581 0.6568; neighbours 4 S at 2.35–2.41 Å
Li ×1 at 0.5001 0.2519 0.1672; neighbours 4 S at 2.37–2.41 Å
Li ×1 at 0.9937 0.2360 0.8414; neighbours 4 S at 2.36–2.44 Å
Li ×1 at 0.4855 0.9978 0.9275; neighbours 4 S at 2.37–2.51 Å
Li ×1 at 0.4912 0.0404 0.4188; neighbours 4 S at 2.40–2.57 Å
Li ×1 at 0.9948 0.4841 0.5627; neighbours 4 S at 2.44–2.58 Å
Li ×1 at 0.9859 0.4755 0.0821; neighbours 4 S at 2.41–2.57 Å
Zn ×1 at 0.9932 0.7624 0.3466; neighbours 4 S at 2.33–2.40 Å
P ×1 at 0.0053 0.9950 0.5848; neighbours 4 S at 2.04–2.06 Å
P ×1 at 0.9978 0.9988 0.0962; neighbours 4 S at 2.01–2.08 Å
P ×1 at 0.4996 0.4957 0.9112; neighbours 4 S at 2.04 Å
P ×1 at 0.4925 0.5128 0.4074; neighbours 4 S at 2.00–2.08 Å
S ×1 at 0.8845 0.9910 0.9470; neighbours 1 P at 2.04 Å, 3 Li at 2.40–2.44 Å
S ×1 at 0.9010 0.0185 0.4333; neighbours 1 P at 2.06 Å, 1 Zn at 2.33 Å, 1 Li at 2.50 Å
S ×1 at 0.3407 0.0011 0.5902; neighbours 1 P at 2.04 Å, 3 Li at 2.34–2.40 Å
S ×1 at 0.3336 0.9984 0.0976; neighbours 1 P at 2.04 Å, 3 Li at 2.34–2.37 Å
S ×1 at 0.9000 0.7711 0.6561; neighbours 1 P at 2.04 Å, 3 Li at 2.39–2.58 Å
S ×1 at 0.8915 0.7683 0.1681; neighbours 1 P at 2.08 Å, 1 Zn at 2.38 Å, 2 Li at 2.43–2.57 Å
S ×1 at 0.3923 0.7175 0.8374; neighbours 1 P at 2.04 Å, 3 Li at 2.40–2.51 Å
S ×1 at 0.3867 0.7455 0.3392; neighbours 1 P at 2.08 Å, 1 Zn at 2.40 Å, 2 Li at 2.42–2.57 Å
S ×1 at 0.8355 0.4933 0.9089; neighbours 1 P at 2.04 Å, 3 Li at 2.36–2.41 Å
S ×1 at 0.8300 0.4939 0.3902; neighbours 1 P at 2.07 Å, 1 Zn at 2.34 Å, 1 Li at 2.44 Å
S ×1 at 0.3968 0.5107 0.5592; neighbours 1 P at 2.04 Å, 3 Li at 2.35–2.45 Å
S ×1 at 0.3861 0.4923 0.0602; neighbours 1 P at 2.04 Å, 3 Li at 2.37–2.45 Å
S ×1 at 0.3877 0.2790 0.8362; neighbours 1 P at 2.04 Å, 3 Li at 2.41–2.51 Å
S ×1 at 0.3463 0.3123 0.3361; neighbours 1 P at 2.00 Å, 2 Li at 2.41–2.49 Å
S ×1 at 0.8880 0.2108 0.6593; neighbours 1 P at 2.04 Å, 3 Li at 2.41–2.51 Å
S ×1 at 0.8899 0.2029 0.1787; neighbours 1 P at 2.01 Å, 2 Li at 2.40–2.49 Å
Volume 597.8 Å³ per formula unit, formation energy -740 kcal/mol

### Li4ZnP2S8
Space group P1 (No. 1), 120 atoms in the conventional cell
Cell: a = 9.344 Å, b = 11.333 Å, c = 22.647 Å, α = 89.92 °, β = 89.89 °, γ = 89.93 °
Li: neighbours 4 S at 2.33–2.69 Å
Zn: neighbours 4 S at 2.30–2.39 Å
P: neighbours 4 S at 1.99–2.11 Å
S: neighbours 1 P at 1.99–2.11 Å, 1 to 3 Li at 2.33–2.69 Å, 0 to 1 Zn at 2.30–2.39 Å
Volume 299.8 Å³ per formula unit, formation energy -331 kcal/mol